Polymorphs of CsTaPS6 (computed, ±7 meV/atom)

A) P2_1/c, 232.3 Å³ per formula unit, relative energy 1 meV/atom
   Cs: 9 to 12 S at 3.42–4.41 Å
   Ta: 7 S at 2.19–2.72 Å
   P: 4 S at 1.97–2.07 Å
   S: 0 to 1 P at 1.97–2.07 Å, 0 to 2 Ta at 2.19–2.72 Å, 0 to 3 Cs at 3.42–4.41 Å, 0 to 1 S at 2.06 Å

B) P2_1/c, 237.1 Å³ per formula unit, relative energy 0 meV/atom
   Cs: 11 to 12 S at 3.34–4.50 Å
   Ta: 7 S at 2.18–2.76 Å
   P: 4 S at 1.96–2.09 Å
   S: 0 to 1 P at 1.96–2.09 Å, 0 to 2 Ta at 2.18–2.76 Å, 1 to 3 Cs at 3.34–4.50 Å, 0 to 1 S at 2.05 Å

* * *

Polymorphs of CsTaSe3

a) Pnma, 148.1 Å³ per formula unit, energy above the lowest 0 meV/atom
   Cs: 12 Se at 3.72–3.98 Å
   Ta: 6 Se at 2.42–2.82 Å
   Se: 2 Ta at 2.42–2.82 Å, 4 Cs at 3.72–3.78 Å
   Se: 2 Ta at 2.50–2.64 Å, 4 Cs at 3.74–3.98 Å
b) P6_3mc, 148.0 Å³ per formula unit, energy above the lowest 10 meV/atom
   Cs: 12 Se at 3.74–3.78 Å
   Ta: 6 Se at 2.44–2.76 Å
   Se: 2 Ta at 2.44–2.76 Å, 4 Cs at 3.74–3.78 Å

* * *

Polymorphs of CsTbS2 (±0.6 kcal/mol)

a) R-3m, 114.6 Å³ per formula unit, relative energy 0.2 kcal/mol
   Cs: 6 S at 3.44 Å
   Tb: 6 S at 2.77 Å
   S: 3 Tb at 2.77 Å, 3 Cs at 3.44 Å
b) P6_3/mmc, 114.2 Å³ per formula unit, relative energy 0.0 kcal/mol
   Cs: 6 S at 3.44 Å
   Tb: 6 S at 2.77 Å
   S: 3 Tb at 2.77 Å, 3 Cs at 3.44 Å

* * *

Polymorphs of CsTi3P5O19 (±18 kJ/mol)

A) Cc, 391.2 Å³ per formula unit, energy above the lowest 16.3 kJ/mol; a = 10.943 Å, b = 16.608 Å, c = 8.742 Å, β = 100.0 °
   Cs: 11 O at 3.00–4.00 Å
   Ti: 6 O at 1.85–2.01 Å
   P: 4 O at 1.49–1.60 Å
   O: 1 to 2 P at 1.49–1.60 Å, 0 to 1 Ti at 1.85–2.01 Å, 0 to 2 Cs at 3.00–4.00 Å
B) Cm, 398.2 Å³ per formula unit, energy above the lowest 0.0 kJ/mol; a = 9.301 Å, b = 14.105 Å, c = 6.306 Å, β = 105.7 °
   Cs: 15 O at 3.08–4.05 Å
   Ti: 6 O at 1.81–2.03 Å
   P: 4 O at 1.50–1.60 Å
   O: 0 to 2 P at 1.50–1.60 Å, 0 to 2 Ti at 1.81–2.03 Å, 0 to 2 Cs at 3.08–4.05 Å

* * *

Polymorphs of CsTiH24S2O20 (±7 kcal/mol)

a) Pbca, 472.3 Å³ per formula unit, relative energy 0.0 kcal/mol; a = 12.282 Å, b = 12.406 Å, c = 12.400 Å
   Cs: 12 O at 3.27–3.56 Å
   Ti: 6 O at 2.02–2.04 Å
   H: 1 O at 0.97–1.00 Å
   S: 4 O at 1.47 Å
   O: 0 to 1 S at 1.47 Å, 0 to 1 Cs at 3.27–3.56 Å, 0 to 2 H at 0.97–1.00 Å, 0 to 1 Ti at 2.02–2.04 Å
b) P-1, 472.1 Å³ per formula unit, relative energy 0.0 kcal/mol; a = 12.308 Å, b = 12.361 Å, c = 12.414 Å, α = 90.1 °, β = 90.1 °, γ = 90.0 °
   Cs: 12 O at 3.27–3.54 Å
   Ti: 6 O at 2.02–2.04 Å
   H: 1 O at 0.97–1.00 Å
   S: 4 O at 1.47 Å
   O: 0 to 1 S at 1.47 Å, 0 to 1 Cs at 3.27–3.54 Å, 0 to 2 H at 0.97–1.00 Å, 0 to 1 Ti at 2.02–2.04 Å

* * *

Polymorphs of CsTlBr3 (±3 kJ/mol)

1) Cmm2, 181.9 Å³ per formula unit, relative energy 12.0 kJ/mol
   Cs: 12 Br at 4.00–4.02 Å
   Tl: 6 Br at 2.83 Å
   Br: 2 Tl at 2.83 Å, 4 Cs at 4.00–4.02 Å
   Br: 2 Tl at 2.83 Å, 4 Cs at 4.00 Å

2) P4mm, 181.8 Å³ per formula unit, relative energy 12.0 kJ/mol
   Cs: 12 Br at 3.99–4.02 Å
   Tl: 6 Br at 2.83 Å
   Br: 2 Tl at 2.83 Å, 4 Cs at 3.99–4.02 Å
   Br: 2 Tl at 2.83 Å, 4 Cs at 4.01 Å

3) Fm-3m, 189.9 Å³ per formula unit, relative energy 0.0 kJ/mol
   Cs: 12 Br at 4.07 Å
   Tl: 6 Br at 3.04 Å
   Tl: 6 Br at 2.71 Å
   Br: 2 Tl at 2.71–3.04 Å, 4 Cs at 4.07 Å